## Relaxed crystal structures (computed, ±0.03 eV per atom)

LiYbNbO3
Space group R3m (No. 160), 18 atoms in the conventional cell
Cell: a = 5.443 Å, c = 8.345 Å
Li ×3 at 0.3333 0.6667 0.4299
Yb ×3 at 0.3333 0.6667 0.7668
Nb ×3 at 0.3333 0.6667 0.1407
O ×9 at 0.1671 0.3342 0.3097
Volume 71.4 Å³ per formula unit, formation energy -13.72 eV per formula unit
Same arrangement of atoms: NaMgMoO3, BaMgMoO3, LiEuTcO3, MgEuTiO3

Li3ZnNb4O12
Space group P1 (No. 1), 20 atoms in the conventional cell
Cell: a = 5.153 Å, b = 5.498 Å, c = 7.523 Å, α = 95.03 °, β = 90.19 °, γ = 90.21 °
Li ×1 at 0.5026 0.9440 0.7760
Li ×1 at 0.5028 0.9525 0.2779
Li ×1 at 0.0007 0.4400 0.7806
Nb ×1 at 0.5065 0.4995 0.9867
Nb ×1 at 0.4986 0.5216 0.4992
Nb ×1 at 0.0015 0.0192 0.4976
Nb ×1 at 0.0111 0.9981 0.9948
Zn ×1 at 0.9966 0.4469 0.2746
O ×1 at 0.8142 0.3425 0.5422
O ×1 at 0.6259 0.5337 0.2358
O ×1 at 0.6831 0.8417 0.5422
O ×1 at 0.8746 0.0447 0.2353
O ×1 at 0.8068 0.7175 0.9229
O ×1 at 0.3219 0.8468 0.0447
O ×1 at 0.6924 0.2194 0.9146
O ×1 at 0.1242 0.0381 0.7391
O ×1 at 0.1754 0.3495 0.0455
O ×1 at 0.3710 0.5438 0.7393
O ×1 at 0.3014 0.2224 0.4198
O ×1 at 0.1889 0.7169 0.4119
Volume 212.3 Å³ per formula unit, formation energy -52.94 eV per formula unit

Li2ZnNb4O12
Space group P1 (No. 1), 19 atoms in the conventional cell
Cell: a = 5.140 Å, b = 5.493 Å, c = 7.537 Å, α = 95.37 °, β = 90.05 °, γ = 90.31 °
Li ×1 at 0.5053 0.9511 0.2770
Li ×1 at 0.0000 0.4263 0.7871
Nb ×1 at 0.5102 0.4975 0.9947
Nb ×1 at 0.4963 0.5128 0.5107
Nb ×1 at 0.9943 0.0057 0.5009
Nb ×1 at 0.0107 0.9869 0.9922
Zn ×1 at 0.9990 0.4402 0.2719
O ×1 at 0.8164 0.3544 0.5400
O ×1 at 0.6305 0.5418 0.2352
O ×1 at 0.6797 0.8468 0.5243
O ×1 at 0.8787 0.0539 0.2318
O ×1 at 0.8168 0.7116 0.9176
O ×1 at 0.3182 0.8465 0.0508
O ×1 at 0.7024 0.2318 0.9247
O ×1 at 0.1039 0.0498 0.7346
O ×1 at 0.1824 0.3498 0.0422
O ×1 at 0.3666 0.5347 0.7378
O ×1 at 0.2993 0.2347 0.4144
O ×1 at 0.1892 0.7220 0.4128
Volume 211.9 Å³ per formula unit, formation energy -51.16 eV per formula unit